Crystal structures of Cu2FeSnS4 (calculated, ±7 meV/atom)

A) P-42m, 157.9 Å³ per formula unit, relative energy 2 meV/atom
   Fe: 4 S at 2.34 Å
   Cu: 4 S at 2.31 Å
   Sn: 4 S at 2.41 Å
   S: 2 Cu at 2.31 Å, 1 Fe at 2.34 Å, 1 Sn at 2.41 Å

B) I-42m, 157.9 Å³ per formula unit, relative energy 0 meV/atom
   Fe: 4 S at 2.34 Å
   Cu: 4 S at 2.31 Å
   Sn: 4 S at 2.41 Å
   S: 2 Cu at 2.31 Å, 1 Fe at 2.34 Å, 1 Sn at 2.41 Å

---

Crystal structures of Cu2FeSnSe4

a) R3m, 191.8 Å³ per formula unit, energy above the lowest 171 meV/atom; a = 3.879 Å, c = 44.156 Å
   Fe (0.667, 0.333, 0.599): 4 Se at 2.32–2.42 Å
   Cu (0.667, 0.333, 0.336): 4 Se at 2.36–2.37 Å
   Cu (0.333, 0.667, 0.404): 4 Se at 2.33–2.52 Å
   Sn (0.000, 0.000, 0.496): 4 Se at 2.72–3.61 Å
   Se (0.667, 0.333, 0.390): 4 Cu at 2.33–2.36 Å
   Se (0.333, 0.667, 0.461): 1 Cu at 2.52 Å, 3 Sn at 2.72 Å
   Se (0.000, 0.000, 0.578): 3 Fe at 2.42 Å, 1 Sn at 3.61 Å
   Se (0.667, 0.333, 0.652): 1 Fe at 2.32 Å, 3 Cu at 2.37 Å

b) I-42m, 182.6 Å³ per formula unit, energy above the lowest 0 meV/atom; a = 5.705 Å, c = 11.220 Å
   Fe (0.500, 0.500, 0.500): 4 Se at 2.46 Å
   Cu (0.000, 0.500, 0.250): 4 Se at 2.41 Å
   Sn (0.500, 0.500, 0.000): 4 Se at 2.55 Å
   Se (0.243, 0.757, 0.132): 2 Cu at 2.41 Å, 1 Fe at 2.46 Å, 1 Sn at 2.55 Å

---

Crystal structures of Cu2GeSe3

a) Imm2, 127.5 Å³ per formula unit, relative energy 4 meV/atom; a = 3.913 Å, b = 11.677 Å, c = 5.580 Å
   Cu (0.500, 0.334, 0.761): 4 Se at 2.38–2.42 Å
   Ge (0.000, 0.500, 0.228): 4 Se at 2.33–2.48 Å
   Se (0.500, 0.169, 0.505): 1 Ge at 2.33 Å, 3 Cu at 2.38–2.40 Å
   Se (0.500, 0.500, 0.500): 2 Cu at 2.42 Å, 2 Ge at 2.48 Å

b) Cc, 127.3 Å³ per formula unit, relative energy 0 meV/atom; a = 6.735 Å, b = 11.818 Å, c = 6.749 Å, β = 108.5 °
   Cu (0.400, 0.587, 0.990): 4 Se at 2.39–2.46 Å
   Cu (0.913, 0.746, 0.995): 4 Se at 2.38–2.42 Å
   Ge (0.428, 0.914, 0.014): 4 Se at 2.33–2.46 Å
   Se (0.792, 0.915, 0.115): 1 Ge at 2.33 Å, 3 Cu at 2.39 Å
   Se (0.288, 0.754, 0.123): 1 Ge at 2.33 Å, 3 Cu at 2.38 Å
   Se (0.285, 0.919, 0.630): 2 Cu at 2.42–2.46 Å, 2 Ge at 2.44–2.46 Å

c) Fdd2, 127.4 Å³ per formula unit, relative energy 4 meV/atom; a = 7.864 Å, b = 23.641 Å, c = 10.965 Å
   Cu (0.988, 0.329, 0.581): 4 Se at 2.38–2.46 Å
   Cu (0.500, 0.500, 0.588): 4 Se at 2.39–2.45 Å
   Cu (0.500, 0.500, 0.080): 4 Se at 2.38 Å
   Ge (0.484, 0.667, 0.583): 4 Se at 2.33–2.47 Å
   Se (0.499, 0.583, 0.454): 2 Ge at 2.45–2.47 Å, 2 Cu at 2.45–2.46 Å
   Se (0.496, 0.253, 0.458): 1 Ge at 2.34 Å, 3 Cu at 2.38 Å
   Se (0.998, 0.415, 0.464): 1 Ge at 2.33 Å, 3 Cu at 2.38 Å

---

Crystal structures of Cu2GeTe3 (±4 kJ/mol)

1) Cc, 157.5 Å³ per formula unit, energy above the lowest 0.0 kJ/mol
   Cu: 4 Te at 2.54–2.60 Å
   Ge: 4 Te at 2.57–2.68 Å
   Te: 2 to 3 Cu at 2.54–2.60 Å, 1 to 2 Ge at 2.57–2.68 Å
2) P1, 157.7 Å³ per formula unit, energy above the lowest 5.2 kJ/mol
   Cu: 4 Te at 2.52–2.61 Å
   Ge: 4 Te at 2.56–2.70 Å
   Te: 2 to 3 Cu at 2.52–2.61 Å, 1 to 2 Ge at 2.56–2.70 Å
3) Fdd2, 157.6 Å³ per formula unit, energy above the lowest 1.8 kJ/mol
   Cu: 4 Te at 2.54–2.61 Å
   Ge: 4 Te at 2.56–2.68 Å
   Te: 2 to 3 Cu at 2.54–2.61 Å, 1 to 2 Ge at 2.56–2.68 Å